## Polymorphs of Er2Ni2In (computed, machine-learned potential, ±3 kJ/mol)

1) Cmmm, 97.7 Å³ per formula unit, energy above the lowest 0.0 kJ/mol; a = 3.915 Å, b = 13.943 Å, c = 3.580 Å
   Er (0.000, 0.138, 0.500): 6 Ni at 2.78–2.91 Å, 4 In at 3.28 Å, 7 Er at 3.58–3.92 Å
   In (0.500, 0.000, 0.000): 2 Ni at 2.75 Å, 8 Er at 3.28 Å
   Ni (0.000, 0.303, 0.000): 2 Ni at 2.45 Å, 1 In at 2.75 Å, 6 Er at 2.78–2.91 Å

2) P4/mbm, 95.5 Å³ per formula unit, energy above the lowest 5.7 kJ/mol; a = 7.299 Å, c = 3.586 Å
   Er (0.174, 0.674, 0.500): 6 Ni at 2.77–2.83 Å, 4 In at 3.24 Å, 7 Er at 3.58–3.82 Å
   In (0.500, 0.500, 0.000): 4 Ni at 2.90 Å, 8 Er at 3.24 Å
   Ni (0.622, 0.122, 0.000): 1 Ni at 2.51 Å, 6 Er at 2.77–2.83 Å, 2 In at 2.90 Å


## Polymorphs of Er2O3

A) C2/m, 66.4 Å³ per formula unit, relative energy 16.2 kJ/mol; a = 13.802 Å, b = 3.445 Å, c = 8.519 Å, β = 100.2 °
   Er (0.032, 0.500, 0.814): 7 O at 2.16–3.14 Å
   Er (0.310, 0.500, 0.863): 7 O at 2.21–2.68 Å
   Er (0.365, 0.500, 0.513): 7 O at 2.21–2.51 Å
   O (0.207, 0.500, 0.623): 5 Er at 2.21–3.14 Å
   O (0.471, 0.500, 0.343): 4 Er at 2.18–2.38 Å
   O (0.174, 0.500, 0.969): 4 Er at 2.16–2.22 Å
   O (0.000, 0.000, 0.000): 6 Er at 2.44–2.68 Å
   O (0.372, 0.000, 0.718): 5 Er at 2.22–2.44 Å
B) R3m, 73.4 Å³ per formula unit, relative energy 67.0 kJ/mol; a = 3.653 Å, c = 19.060 Å
   Er (0.000, 0.000, 0.994): 5 O at 2.13–2.23 Å
   Er (0.667, 0.333, 0.835): 7 O at 2.25–2.71 Å
   O (0.000, 0.000, 0.877): 4 Er at 2.23–2.25 Å
   O (0.333, 0.667, 0.775): 4 Er at 2.18–2.40 Å
   O (0.667, 0.333, 0.977): 4 Er at 2.13–2.71 Å
C) Ia-3, 72.3 Å³ per formula unit, relative energy 0.0 kJ/mol; a = 10.500 Å
   Er (0.250, 0.533, 0.500): 6 O at 2.22–2.31 Å
   Er (0.250, 0.750, 0.250): 6 O at 2.26 Å
   O (0.891, 0.848, 0.380): 4 Er at 2.22–2.31 Å
D) P-3m1, 65.2 Å³ per formula unit, relative energy 28.2 kJ/mol; a = 3.618 Å, c = 5.752 Å
   Er (0.667, 0.333, 0.752): 7 O at 2.17–2.53 Å
   O (0.667, 0.333, 0.353): 4 Er at 2.17–2.29 Å
   O (0.000, 0.000, 0.000): 6 Er at 2.53 Å


## Polymorphs of Er2P4O13 (±3 kcal/mol)

A) P2_1/c, 260.3 Å³ per formula unit, relative energy 0.0 kcal/mol; a = 9.165 Å, b = 8.640 Å, c = 13.893 Å, β = 108.8 °
   Er: 7 O at 2.17–2.72 Å
   P: 4 O at 1.48–1.60 Å
   O: 1 to 2 P at 1.48–1.60 Å, 0 to 2 Er at 2.17–2.72 Å

B) C2/c, 240.3 Å³ per formula unit, relative energy 1.1 kcal/mol; a = 11.706 Å, b = 6.698 Å, c = 12.798 Å, β = 106.7 °
   Er: 8 O at 2.19–2.59 Å
   P: 4 O at 1.48–1.59 Å
   O: 1 to 2 P at 1.48–1.59 Å, 0 to 2 Er at 2.19–2.59 Å

C) P2_1/c, 280.1 Å³ per formula unit, relative energy 6.1 kcal/mol; a = 8.899 Å, b = 9.502 Å, c = 13.882 Å, β = 107.4 °
   Er: 6 O at 2.16–2.36 Å
   P: 4 O at 1.48–1.60 Å
   O: 1 to 2 P at 1.48–1.60 Å, 0 to 2 Er at 2.16–2.36 Å


## Polymorphs of Er2S3 (±7 meV/atom)

A) P2_1/m, 115.0 Å³ per formula unit, energy above the lowest 2 meV/atom
   Er: 6 to 7 S at 2.61–2.92 Å
   S: 4 to 5 Er at 2.61–2.92 Å

B) I-42d, 103.3 Å³ per formula unit, energy above the lowest 38 meV/atom
   Er: 8 S at 2.68–3.16 Å
   S: 5 to 6 Er at 2.68–3.16 Å

C) Pnma, 103.5 Å³ per formula unit, energy above the lowest 0 meV/atom
   Er: 7 to 8 S at 2.71–3.30 Å
   S: 5 Er at 2.71–3.30 Å

D) P2_1/m, 111.5 Å³ per formula unit, energy above the lowest 5 meV/atom
   Er: 6 to 8 S at 2.63–2.98 Å
   S: 4 to 5 Er at 2.63–2.98 Å


## Polymorphs of Er2SiO5 (±5 kJ/mol)

1) C2/c, 104.6 Å³ per formula unit, relative energy 0.0 kJ/mol; a = 14.334 Å, b = 6.681 Å, c = 10.336 Å, β = 122.3 °
   Er (0.859, 0.623, 0.665): 7 O at 2.19–3.07 Å
   Er (0.963, 0.255, 0.534): 7 O at 2.19–2.60 Å
   Si (0.818, 0.909, 0.193): 4 O at 1.61–1.64 Å
   O (0.297, 0.147, 0.825): 1 Si at 1.61 Å, 2 Er at 2.26–2.30 Å
   O (0.119, 0.713, 0.321): 1 Si at 1.64 Å, 3 Er at 2.26–2.60 Å
   O (0.411, 0.502, 0.860): 1 Si at 1.63 Å, 3 Er at 2.28–3.07 Å
   O (0.201, 0.069, 0.438): 1 Si at 1.62 Å, 2 Er at 2.26 Å
   O (0.982, 0.405, 0.102): 4 Er at 2.19–2.35 Å

2) P2_1/c, 97.3 Å³ per formula unit, relative energy 10.5 kJ/mol; a = 8.978 Å, b = 6.797 Å, c = 6.630 Å, β = 105.8 °
   Er (0.973, 0.874, 0.268): 7 O at 2.20–2.48 Å
   Er (0.376, 0.362, 0.059): 9 O at 2.23–3.16 Å
   Si (0.300, 0.911, 0.027): 4 O at 1.59–1.65 Å
   O (0.114, 0.118, 0.439): 4 Er at 2.20–2.29 Å
   O (0.395, 0.716, 0.017): 1 Si at 1.59 Å, 3 Er at 2.31–3.16 Å
   O (0.114, 0.865, 0.993): 1 Si at 1.65 Å, 3 Er at 2.33–2.48 Å
   O (0.291, 0.428, 0.338): 1 Si at 1.65 Å, 3 Er at 2.23–2.45 Å
   O (0.377, 0.450, 0.726): 1 Si at 1.62 Å, 3 Er at 2.29–2.62 Å


## Polymorphs of Er2TeO2 (±0.8 kcal/mol)

A) I4/mmm, 91.3 Å³ per formula unit, energy above the lowest 0.0 kcal/mol
   Er: 4 O at 2.22 Å, 4 Te at 3.37 Å
   Te: 8 Er at 3.37 Å
   O: 4 Er at 2.22 Å

B) P6_3/mmc, 91.1 Å³ per formula unit, energy above the lowest 8.2 kcal/mol
   Er: 4 O at 2.25–2.29 Å, 3 Te at 3.10 Å
   Te: 6 Er at 3.10 Å
   O: 4 Er at 2.25–2.29 Å

C) P-3m1, 91.2 Å³ per formula unit, energy above the lowest 9.5 kcal/mol
   Er: 4 O at 2.24–2.29 Å, 3 Te at 3.10 Å
   Te: 6 Er at 3.10 Å
   O: 4 Er at 2.24–2.29 Å